Reactions of solids, 0 K (computed)

3 Cs2O + 2 LaCl3 = 6 CsCl + La2O3   -1287 ± 30 kJ/mol
3 BeS + 2 YI3 = 3 BeI2 + Y2S3   230 ± 30 kJ/mol
2 NaF + BeI2 = 2 NaI + BeF2   -252 ± 5 kJ/mol
2 Na2O + HfS2 = 2 Na2S + HfO2   -523 ± 20 kJ/mol


4 NaF + HfI4 ⟶ 4 NaI + HfF4
Formation energies (eV): NaF -5.97; HfI4 -5.14; NaI -3.00; HfF4 -20.12.
ΔE = 4×(-3.00) + 1×(-20.12) − 4×(-5.97) − 1×(-5.14) = -3.10 ± 0.09 eV

K3N + 3 AgF ⟶ 3 KF + Ag3N
Formation energies (eV): K3N 1.93; AgF -2.12; KF -5.89; Ag3N 3.30.
ΔE = 3×(-5.89) + 1×(3.30) − 1×(1.93) − 3×(-2.12) = -9.94 ± 0.3 eV

Li2Te + ZnBr2 ⟶ 2 LiBr + ZnTe
Formation energies (eV): Li2Te -3.60; ZnBr2 -3.32; LiBr -3.57; ZnTe -1.21.
ΔE = 2×(-3.57) + 1×(-1.21) − 1×(-3.60) − 1×(-3.32) = -1.43 ± 0.18 eV

2 ScN + Gd2Se3 ⟶ Sc2Se3 + 2 GdN
Formation energies (eV): ScN -4.271; Gd2Se3 -10.823; Sc2Se3 -9.849; GdN -3.496.
ΔE = 1×(-9.849) + 2×(-3.496) − 2×(-4.271) − 1×(-10.823) ≈ 2.52 ± 0.3 eV

6 NaI + Sc2Te3 ⟶ 3 Na2Te + 2 ScI3
Formation energies (eV): NaI -3.005; Sc2Te3 -7.156; Na2Te -3.332; ScI3 -5.196.
ΔE = 3×(-3.332) + 2×(-5.196) − 6×(-3.005) − 1×(-7.156) ≈ 4.80 ± 0.5 eV

LiBr + RbF ⟶ LiF + RbBr
Formation energies (eV): LiBr -3.57; RbF -5.78; LiF -6.42; RbBr -4.03.
ΔE = 1×(-6.42) + 1×(-4.03) − 1×(-3.57) − 1×(-5.78) = -1.10 ± 0.03 eV


BeI2 + CaS → BeS + CaI2   -1.14 ± 0.11 eV
3 BeI2 + Lu2S3 → 3 BeS + 2 LuI3   -1.35 ± 0.3 eV
3 CaCl2 + 2 NdF3 → 3 CaF2 + 2 NdCl3   0.29 ± 0.12 eV
Ca3N2 + 3 CdS → 3 CaS + Cd3N2   -3.39 ± 0.4 eV
3 MgTe + 2 LaBr3 → 3 MgBr2 + La2Te3   -0.27 ± 0.4 eV
4 KBr + ZrF4 → 4 KF + ZrBr4   5.16 ± 0.09 eV
2 Li3N + 3 ZnF2 → 6 LiF + Zn3N2   -11.29 ± 0.6 eV
3 BeBr2 + Y2S3 → 3 BeS + 2 YBr3   -2.10 ± 0.3 eV


3 CdSe + 2 ScCl3 ⟶ 3 CdCl2 + Sc2Se3   2.12 ± 0.4 eV
Na2Te + BaF2 ⟶ 2 NaF + BaTe   -0.24 ± 0.18 eV
3 Rb2O + 2 LaBr3 ⟶ 6 RbBr + La2O3   -14.32 ± 0.3 eV
GaBr3 + LaN ⟶ GaN + LaBr3   -3.85 ± 0.2 eV
4 K3N + 3 HfF4 ⟶ 12 KF + Hf3N4   -30.35 ± 1.1 eV
BaBr2 + ZnTe ⟶ BaTe + ZnBr2   1.44 ± 0.15 eV
LaN + LuBr3 ⟶ LaBr3 + LuN   -2.40 ± 0.2 eV
Li2O + Na2Te ⟶ Li2Te + Na2O   1.67 ± 0.18 eV


Li2Se + 2 RbF -> 2 LiF + Rb2Se
Formation energies (kJ/mol): Li2Se −421; RbF −558; LiF −620; Rb2Se −362.
ΔE = 2×(−620) + 1×(−362) − 1×(−421) − 2×(−558) = −65 ± 20 kJ/mol

BaO + ZnCl2 -> BaCl2 + ZnO
Formation energies (kJ/mol): BaO −552.8; ZnCl2 −420.0; BaCl2 −865.1; ZnO −352.3.
ΔE = 1×(−865.1) + 1×(−352.3) − 1×(−552.8) − 1×(−420.0) ≈ −245 ± 8 kJ/mol

2 Li2O + HfF4 -> 4 LiF + HfO2
Formation energies (kJ/mol): Li2O −601; HfF4 −1941; LiF −620; HfO2 −1122.
ΔE = 4×(−620) + 1×(−1122) − 2×(−601) − 1×(−1941) = −459 ± 18 kJ/mol

3 CdS + Sc2Se3 -> 3 CdSe + Sc2S3
Formation energies (kJ/mol): CdS −154.53; Sc2Se3 −950.32; CdSe −145.34; Sc2S3 −1068.44.
ΔE = 3×(−145.34) + 1×(−1068.44) − 3×(−154.53) − 1×(−950.32) ≈ −91 ± 30 kJ/mol

6 KF + Y2Se3 -> 3 K2Se + 2 YF3
Formation energies (kJ/mol): KF −568.1; Y2Se3 −1059.7; K2Se −370.7; YF3 −1734.3.
ΔE = 3×(−370.7) + 2×(−1734.3) − 6×(−568.1) − 1×(−1059.7) ≈ −112 ± 50 kJ/mol

Sr3N2 + Lu2O3 -> 3 SrO + 2 LuN
Formation energies (kJ/mol): Sr3N2 −286.0; Lu2O3 −1917.4; SrO −593.2; LuN −386.6.
ΔE = 3×(−593.2) + 2×(−386.6) − 1×(−286.0) − 1×(−1917.4) ≈ −349 ± 30 kJ/mol

Li2Te + Cs2O -> Li2O + Cs2Te
Formation energies (kJ/mol): Li2Te −348; Cs2O −339; Li2O −601; Cs2Te −355.
ΔE = 1×(−601) + 1×(−355) − 1×(−348) − 1×(−339) = −269 ± 17 kJ/mol

4 CsF + HfSe2 -> 2 Cs2Se + HfF4
Formation energies (kJ/mol): CsF −555.3; HfSe2 −444.5; Cs2Se −373.9; HfF4 −1941.1.
ΔE = 2×(−373.9) + 1×(−1941.1) − 4×(−555.3) − 1×(−444.5) ≈ −23 ± 30 kJ/mol


2 Cs2S + HfI4 -> 4 CsI + HfS2
Formation energies (kcal/mol): Cs2S -86.3; HfI4 -118.6; CsI -83.2; HfS2 -123.1.
ΔE = 4×(-83.2) + 1×(-123.1) − 2×(-86.3) − 1×(-118.6) ≈ -165 ± 6 kcal/mol

6 MgSe + Hf3N4 -> 2 Mg3N2 + 3 HfSe2
Formation energies (kcal/mol): MgSe -70.2; Hf3N4 -284.7; Mg3N2 -104.6; HfSe2 -106.2.
ΔE = 2×(-104.6) + 3×(-106.2) − 6×(-70.2) − 1×(-284.7) ≈ 178 ± 15 kcal/mol

BeI2 + SrO -> BeO + SrI2
Formation energies (kcal/mol): BeI2 -50; SrO -142; BeO -146; SrI2 -136.
ΔE = 1×(-146) + 1×(-136) − 1×(-50) − 1×(-142) = -90 ± 1.9 kcal/mol

2 La2S3 + 3 ZrF4 -> 4 LaF3 + 3 ZrS2
Formation energies (kcal/mol): La2S3 -287; ZrF4 -459; LaF3 -412; ZrS2 -121.
ΔE = 4×(-412) + 3×(-121) − 2×(-287) − 3×(-459) = -60 ± 13 kcal/mol

3 BeF2 + Mg3N2 -> Be3N2 + 3 MgF2
Formation energies (kcal/mol): BeF2 -247; Mg3N2 -105; Be3N2 -144; MgF2 -269.
ΔE = 1×(-144) + 3×(-269) − 3×(-247) − 1×(-105) = -105 ± 11 kcal/mol

ZnO + CdCl2 -> ZnCl2 + CdO
Formation energies (kcal/mol): ZnO -84; CdCl2 -94; ZnCl2 -100; CdO -61.
ΔE = 1×(-100) + 1×(-61) − 1×(-84) − 1×(-94) = 17 ± 1.9 kcal/mol

ScN + GdBr3 -> ScBr3 + GdN
Formation energies (kcal/mol): ScN -99; GdBr3 -194; ScBr3 -170; GdN -81.
ΔE = 1×(-170) + 1×(-81) − 1×(-99) − 1×(-194) = 42 ± 5 kcal/mol

Ag2O + SrCl2 -> 2 AgCl + SrO
Formation energies (kcal/mol): Ag2O -8; SrCl2 -200; AgCl -30; SrO -142.
ΔE = 2×(-30) + 1×(-142) − 1×(-8) − 1×(-200) = 6 ± 2 kcal/mol